## Relaxed crystal structures (computed, ±1.2 kcal/mol per atom)

HfIrSn
Space group P-62m (No. 189), 9 atoms in the conventional cell
Cell: a = 7.274 Å, c = 3.648 Å
Hf ×3 at 0.3943 0.3943 0.5000
Sn ×3 at 0.7321 0.7321 0.0000
Ir ×2 at 0.6667 0.3333 0.0000
Ir ×1 at 0.0000 0.0000 0.5000
Volume 55.7 Å³ per formula unit, formation energy -56 kcal/mol
Same arrangement of atoms: HoAuCd, LuNiPb, CePdTl, TmPtSn

---

MgCr2P2O9
Space group Pnma (No. 62), 56 atoms in the conventional cell
Cell: a = 13.936 Å, b = 6.189 Å, c = 7.035 Å
Mg ×4 at 0.2768 0.7500 0.9101
Cr ×4 at 0.3757 0.7500 0.3581
Cr ×4 at 0.5000 0.5000 0.0000
P ×4 at 0.4261 0.2500 0.3688
P ×4 at 0.1915 0.7500 0.3884
O ×8 at 0.8675 0.0388 0.6098
O ×4 at 0.9733 0.2500 0.3309
O ×4 at 0.4463 0.7500 0.1303
O ×4 at 0.2547 0.7500 0.2073
O ×8 at 0.8561 0.4391 0.1205
O ×4 at 0.4971 0.7500 0.4858
O ×4 at 0.2360 0.2500 0.0533
Volume 151.7 Å³ per formula unit, formation energy -838 kcal/mol

---

NbN2Br6
Space group C2 (No. 5), 18 atoms in the conventional cell
Cell: a = 11.429 Å, b = 8.410 Å, c = 7.637 Å, β = 131.71 °
Nb ×2 at 0.5000 0.5444 0.5000
Br ×4 at 0.9983 0.7746 0.6816
Br ×4 at 0.2887 0.0247 0.7916
Br ×4 at 0.9973 0.2118 0.7533
N ×4 at 0.2556 0.9666 0.2537
Volume 274.0 Å³ per formula unit, formation energy 118 kcal/mol

---

Cs3CoBr5
Space group I4/mcm (No. 140), 36 atoms in the conventional cell
Cell: a = 9.433 Å, c = 15.081 Å
Cs ×4 at 0.5000 0.5000 0.2500
Cs ×8 at 0.8417 0.3417 0.0000
Co ×4 at 0.5000 0.0000 0.2500
Br ×16 at 0.1450 0.6450 0.3442
Br ×4 at 0.0000 0.0000 0.0000
Volume 335.5 Å³ per formula unit, formation energy -346 kcal/mol
Same arrangement of atoms: Ba3SnS5, Cs3ZnCl5, Ba3MnO5, K3BeF5

---

NaCaTaSiS2O12
Space group Cc (No. 9), 216 atoms in the conventional cell
Cell: a = 15.340 Å, b = 8.992 Å, c = 22.924 Å, β = 90.38 °
Na ×4 at 0.5807 0.6525 0.5126
Na ×4 at 0.2190 0.0375 0.8466
Na ×4 at 0.5654 0.0553 0.1754
Ca ×4 at 0.0011 0.9999 0.3633
Ca ×4 at 0.3337 0.0078 0.6970
Ca ×4 at 0.6697 0.9995 0.0303
Ta ×4 at 0.5025 0.5126 0.6480
Ta ×4 at 0.3399 0.9935 0.9816
Ta ×4 at 0.6705 0.0008 0.3145
Si ×4 at 0.6360 0.3300 0.2521
Si ×4 at 0.4619 0.8322 0.5858
Si ×4 at 0.6903 0.2743 0.9182
S ×4 at 0.8500 0.8867 0.2489
S ×4 at 0.5245 0.7706 0.2479
S ×4 at 0.1866 0.8944 0.5795
S ×4 at 0.3551 0.2825 0.5839
S ×4 at 0.5216 0.8837 0.9155
S ×4 at 0.7980 0.8243 0.9149
O ×4 at 0.4041 0.3796 0.2996
O ×4 at 0.4875 0.6972 0.2971
O ×4 at 0.5902 0.4007 0.3056
O ×4 at 0.5739 0.6374 0.6905
O ×4 at 0.5497 0.3361 0.7012
O ×4 at 0.8978 0.0322 0.7000
O ×4 at 0.2366 0.9111 0.6315
O ×4 at 0.3115 0.1992 0.6283
O ×4 at 0.4304 0.8954 0.6450
O ×4 at 0.3939 0.1362 0.0305
O ×4 at 0.3737 0.8236 0.0327
O ×4 at 0.2256 0.0191 0.0289
O ×4 at 0.5847 0.8699 0.9614
O ×4 at 0.6736 0.1888 0.9759
O ×4 at 0.7707 0.9036 0.9651
O ×4 at 0.7334 0.1559 0.3644
O ×4 at 0.7072 0.8449 0.3629
O ×4 at 0.5618 0.0375 0.3639
O ×4 at 0.3838 0.6392 0.3953
O ×4 at 0.1185 0.1047 0.4035
O ×4 at 0.4822 0.2539 0.3985
O ×4 at 0.0991 0.9699 0.5870
O ×4 at 0.4434 0.3300 0.6046
O ×4 at 0.4614 0.6424 0.5924
O ×4 at 0.2337 0.1197 0.7470
O ×4 at 0.4693 0.1145 0.7237
O ×4 at 0.3170 0.7528 0.7288
O ×4 at 0.4501 0.9891 0.9349
O ×4 at 0.2839 0.8701 0.9263
O ×4 at 0.2934 0.1583 0.9256
O ×4 at 0.5599 0.1264 0.0715
O ×4 at 0.8073 0.0909 0.0632
O ×4 at 0.6720 0.7570 0.0629
O ×4 at 0.7733 0.9885 0.2609
O ×4 at 0.6095 0.8457 0.2648
O ×4 at 0.6296 0.1447 0.2589
Volume 263.5 Å³ per formula unit, formation energy -980 kcal/mol

---

CeCu2Si2
Space group I4/mmm (No. 139), 10 atoms in the conventional cell
Cell: a = 4.078 Å, c = 9.864 Å
Ce ×2 at 0.5000 0.5000 0.5000
Cu ×4 at 0.0000 0.5000 0.7500
Si ×4 at 0.0000 0.0000 0.6210
Volume 82.0 Å³ per formula unit, formation energy -73 kcal/mol
Same arrangement of atoms: NdPd2Si2, TmRu2Ge2, ThNi2Ge2, HoRu2Ge2

---

Li9Co5Mn2O16
Space group P2/m (No. 10), 32 atoms in the conventional cell
Cell: a = 7.973 Å, b = 2.818 Å, c = 11.524 Å, β = 90.89 °
Li ×2 at 0.2357 0.5000 0.3714
Li ×2 at 0.2167 0.5000 0.8938
Li ×2 at 0.0002 0.0000 0.2354
Li ×1 at 0.5000 0.0000 0.5000
Li ×1 at 0.5000 0.0000 0.0000
Li ×1 at 0.0000 0.0000 0.0000
Mn ×2 at 0.5031 0.0000 0.2500
Co ×1 at 0.0000 0.0000 0.5000
Co ×2 at 0.2468 0.5000 0.1244
Co ×2 at 0.7529 0.5000 0.3766
O ×2 at 0.5089 0.5000 0.3656
O ×2 at 0.0114 0.5000 0.6112
O ×2 at 0.4981 0.5000 0.8595
O ×2 at 0.2677 0.0000 0.2449
O ×2 at 0.7597 0.0000 0.4892
O ×2 at 0.2583 0.0000 0.7358
O ×2 at 0.0172 0.5000 0.1285
O ×2 at 0.7431 0.0000 0.9841
Volume 258.9 Å³ per formula unit, formation energy -1367 kcal/mol

---

Tb4C5
Space group Pbam (No. 55), 18 atoms in the conventional cell
Cell: a = 6.570 Å, b = 11.937 Å, c = 3.663 Å
Tb ×4 at 0.2526 0.5420 0.0000
Tb ×4 at 0.1091 0.8034 0.5000
C ×2 at 0.5000 0.5000 0.5000
C ×4 at 0.3596 0.7350 0.0000
C ×4 at 0.4057 0.8433 0.0000
Volume 143.6 Å³ per formula unit, formation energy -89 kcal/mol

* * *

## Isostructural Hf2AIr, A = Cr, Mn, Fe and Co, Fm-3m (No. 225) (±0.05 eV per atom)

- Hf2CrIr: a 6.440 Å, volume per formula unit 66.8 Å³, A–Hf distance 2.79 Å, formation energy from the elements -2.00 eV per formula unit
- Hf2MnIr: a 6.396 Å, volume per formula unit 65.4 Å³, A–Hf distance 2.77 Å, formation energy from the elements -2.55 eV per formula unit
- Hf2FeIr: a 6.422 Å, volume per formula unit 66.2 Å³, A–Hf distance 2.78 Å, formation energy from the elements -2.62 eV per formula unit
- Hf2CoIr: a 6.425 Å, volume per formula unit 66.3 Å³, A–Hf distance 2.78 Å, formation energy from the elements -2.82 eV per formula unit